## Ternary oxides from Na2O and oxides of group 14 (computed, machine-learned potential, ±0.15 eV)

{"element": "C", "reaction": "CO2 + 2 Na2O = Na4CO4", "reaction energy per formula unit formed (eV)": "-2.65"}
{"element": "Si", "reaction": "SiO2 + 2 Na2O = Na4SiO4", "reaction energy per formula unit formed (eV)": "-3.35"}
{"element": "Ge", "reaction": "GeO2 + 2 Na2O = Na4GeO4", "reaction energy per formula unit formed (eV)": "-3.30"}
{"element": "Sn", "reaction": "SnO2 + 2 Na2O = Na4SnO4", "reaction energy per formula unit formed (eV)": "-1.68"}
{"element": "Pb", "reaction": "PbO2 + 2 Na2O = Na4PbO4", "reaction energy per formula unit formed (eV)": "-1.96"}

---

## Ternary oxides from Na2O and oxides of group 6 (±3 kcal/mol)

element,reaction,energy per formula unit of product (kcal/mol),change in volume (%)
Cr,CrO3 + Na2O → Na2CrO4,−82,−4.0
Mo,MoO3 + Na2O → Na2MoO4,−74,1.3
W,WO3 + Na2O → Na2WO4,−70,−0.1

---

## Ternary oxides from Na2O and oxides of group 14 (±6 kcal/mol)

element: Si, Ge, Sn
reaction: 4 SiO2 + Na2O ⟶ Na2Si4O9, 4 GeO2 + Na2O ⟶ Na2Ge4O9, 4 SnO2 + Na2O ⟶ Na2Sn4O9
energy per formula unit of product (kcal/mol): −44, −54, −19